# Crystal structures (computed, from a machine-learned potential, ±0.05 eV/atom)

### LuMn2Si2
Space group I4/mmm (No. 139), 10 atoms in the conventional cell
Cell: a = 3.848 Å, c = 10.333 Å
Lu ×2 at 0.5000 0.5000 0.5000; neighbours 8 Si at 2.97 Å, 8 Mn at 3.22 Å, 4 Lu at 3.85 Å
Mn ×4 at 0.5000 0.0000 0.7500; neighbours 4 Si at 2.37 Å, 4 Mn at 2.72 Å, 4 Lu at 3.22 Å
Si ×4 at 0.5000 0.5000 0.8845; neighbours 4 Mn at 2.37 Å, 1 Si at 2.39 Å, 4 Lu at 2.97 Å
Volume 76.5 Å³ per formula unit, formation energy -0.641 eV/atom
Same arrangement of atoms: SrMn2Ge2, SmMn2Ge2, CeAg2Si2, NdZn2Si2

### WSi2O7
Space group Cc (No. 9), 80 atoms in the conventional cell
Cell: a = 18.638 Å, b = 7.489 Å, c = 12.598 Å, β = 131.63 °
Si ×4 at 0.6699 0.7697 0.5954; neighbours 4 O at 1.59–1.62 Å
Si ×4 at 0.1232 0.3613 0.1631; neighbours 4 O at 1.59–1.65 Å
Si ×4 at 0.8288 0.2816 0.9056; neighbours 4 O at 1.60–1.62 Å
Si ×4 at 0.8798 0.6468 0.8383; neighbours 4 O at 1.59–1.63 Å
W ×4 at 0.5038 0.7537 0.2443; neighbours 6 O at 1.78–2.13 Å
W ×4 at 0.4964 0.5005 0.9850; neighbours 6 O at 1.75–2.17 Å
O ×4 at 0.4347 0.7120 0.4704; neighbours 1 Si at 1.63 Å, 1 W at 1.90 Å
O ×4 at 0.5183 0.4320 0.6720; neighbours 2 W at 1.78–2.17 Å
O ×4 at 0.4527 0.1093 0.8125; neighbours 1 Si at 1.62 Å, 1 W at 1.94 Å
O ×4 at 0.3756 0.2155 0.5689; neighbours 1 Si at 1.61 Å, 1 W at 1.91 Å
O ×4 at 0.7165 0.2382 0.8006; neighbours 2 Si at 1.60 Å
O ×4 at 0.6243 0.2431 0.9326; neighbours 1 Si at 1.62 Å, 1 W at 1.89 Å
O ×4 at 0.2829 0.7616 0.2001; neighbours 2 Si at 1.59 Å
O ×4 at 0.3507 0.0308 0.3718; neighbours 2 Si at 1.59 Å
O ×4 at 0.4783 0.5484 0.3324; neighbours 2 W at 1.75–2.13 Å
O ×4 at 0.8808 0.1259 0.8891; neighbours 1 Si at 1.62 Å, 1 W at 1.88 Å
O ×4 at 0.6501 0.9632 0.6258; neighbours 2 Si at 1.59–1.60 Å
O ×4 at 0.6168 0.6167 0.6132; neighbours 1 Si at 1.62 Å, 1 W at 1.90 Å
O ×4 at 0.5539 0.9154 0.1965; neighbours 1 Si at 1.65 Å, 1 W at 1.86 Å
O ×4 at 0.0627 0.2224 0.0324; neighbours 1 Si at 1.61 Å, 1 W at 1.91 Å
Volume 164.3 Å³ per formula unit, formation energy -2.677 eV/atom

### HoFeAl
Space group Amm2 (No. 38), 24 atoms in the conventional cell
Cell: a = 8.563 Å, b = 5.362 Å, c = 9.326 Å
Ho ×4 at 0.1851 0.0000 0.6669; neighbours 7 Fe at 3.08–3.17 Å, 5 Al at 3.11 Å, 4 Ho at 3.17–3.27 Å
Ho ×4 at 0.3016 0.5000 0.8368; neighbours 5 Fe at 3.02–3.24 Å, 7 Al at 3.04–3.20 Å, 4 Ho at 3.24–3.40 Å
Al ×2 at 0.0000 0.5000 0.6645; neighbours 6 Fe at 2.60–2.75 Å, 6 Ho at 3.04–3.11 Å
Al ×4 at 0.5000 0.7453 0.5826; neighbours 4 Al at 2.63–2.73 Å, 2 Fe at 2.72 Å, 6 Ho at 3.12–3.20 Å
Al ×2 at 0.5000 0.0000 0.8356; neighbours 4 Al at 2.65–2.73 Å, 2 Fe at 2.67 Å, 6 Ho at 3.12–3.17 Å
Fe ×4 at 0.2399 0.0000 0.9935; neighbours 2 Fe at 2.53 Å, 4 Al at 2.60–2.72 Å, 6 Ho at 3.08–3.24 Å
Fe ×4 at 0.0000 0.7543 0.9201; neighbours 4 Fe at 2.53–2.73 Å, 2 Al at 2.63–2.75 Å, 6 Ho at 3.02–3.13 Å
Volume 53.5 Å³ per formula unit, formation energy -0.327 eV/atom

### Mn2Co21B6
Space group Fm-3m (No. 225), 116 atoms in the conventional cell
Cell: a = 10.428 Å
Mn ×8 at 0.2500 0.2500 0.7500; neighbours 16 Co at 2.39–2.87 Å
Co ×4 at 0.5000 0.5000 0.0000; neighbours 12 Co at 2.50 Å
Co ×32 at 0.3825 0.8825 0.1175; neighbours 3 B at 2.06 Å, 1 Mn at 2.39 Å, 9 Co at 2.45–2.59 Å
Co ×48 at 0.1694 0.1694 0.0000; neighbours 2 B at 2.09 Å, 10 Co at 2.38–2.59 Å, 2 Mn at 2.87 Å
B ×24 at 0.5000 0.0000 0.2239; neighbours 8 Co at 2.06–2.09 Å
Volume 283.5 Å³ per formula unit, formation energy -0.156 eV/atom
Same arrangement of atoms: Ce2Ni21B6, Ni21In2B6, Ni21Al2B6, Sc2Ni21B6

### LaNdN2
Space group R-3m (No. 166), 12 atoms in the conventional cell
Cell: a = 3.668 Å, c = 17.991 Å
La ×3 at 0.0000 0.0000 0.5000; neighbours 6 N at 2.62 Å
Nd ×3 at 0.6667 0.3333 0.3333; neighbours 6 N at 2.57 Å
N ×6 at 0.6667 0.3333 0.5860; neighbours 3 Nd at 2.57 Å, 3 La at 2.62 Å
Volume 69.9 Å³ per formula unit, formation energy -1.481 eV/atom
Same arrangement of atoms: ZrTiN2, AgTmS2, AgBiSe2, SmYS2

### Rb2HgMnF6
Space group Fm-3m (No. 225), 40 atoms in the conventional cell
Cell: a = 8.697 Å
Rb ×8 at 0.7500 0.7500 0.2500; neighbours 12 F at 3.08 Å
Mn ×4 at 0.0000 0.0000 0.5000; neighbours 6 F at 2.09 Å
Hg ×4 at 0.0000 0.0000 0.0000; neighbours 6 F at 2.26 Å
F ×24 at 0.7403 0.0000 0.0000; neighbours 1 Mn at 2.09 Å, 1 Hg at 2.26 Å, 4 Rb at 3.08 Å
Volume 164.5 Å³ per formula unit, formation energy -2.598 eV/atom
Same arrangement of atoms: Na2BiWO6, Na2BiNbO6, Cs2AgYF6, Rb2InBiCl6

### CoSm4Fe3As4O4
Space group P-4m2 (No. 115), 16 atoms in the conventional cell
Cell: a = 3.917 Å, c = 16.610 Å
Sm ×2 at 0.5000 0.0000 0.1787; neighbours 4 O at 2.27 Å, 4 As at 3.24 Å, 2 Co at 3.56 Å, 2 Fe at 3.56 Å
Sm ×2 at 0.5000 0.0000 0.6811; neighbours 4 O at 2.28 Å, 4 As at 3.23 Å, 4 Fe at 3.59 Å
Fe ×1 at 0.5000 0.5000 0.5000; neighbours 4 As at 2.37 Å, 4 Fe at 2.77 Å, 4 Sm at 3.59 Å
Fe ×1 at 0.0000 0.0000 0.0000; neighbours 4 As at 2.34 Å, 4 Co at 2.77 Å, 4 Sm at 3.56 Å
Fe ×1 at 0.0000 0.0000 0.5000; neighbours 4 As at 2.37 Å, 4 Fe at 2.77 Å, 4 Sm at 3.59 Å
Co ×1 at 0.5000 0.5000 0.0000; neighbours 4 As at 2.34 Å, 4 Fe at 2.77 Å, 4 Sm at 3.56 Å
As ×2 at 0.5000 0.0000 0.9231; neighbours 2 Co at 2.34 Å, 2 Fe at 2.34 Å, 4 Sm at 3.24 Å
As ×2 at 0.5000 0.0000 0.4195; neighbours 4 Fe at 2.37 Å, 4 Sm at 3.23 Å
O ×2 at 0.5000 0.5000 0.7517; neighbours 4 Sm at 2.27 Å
O ×2 at 0.0000 0.0000 0.7515; neighbours 4 Sm at 2.28 Å
Volume 254.8 Å³ per formula unit, formation energy -1.973 eV/atom

### AgAu2In
Space group Fm-3m (No. 225), 16 atoms in the conventional cell
Cell: a = 6.548 Å
In ×4 at 0.5000 0.0000 0.0000; neighbours 8 Au at 2.84 Å, 6 Ag at 3.27 Å
Ag ×4 at 0.0000 0.0000 0.0000; neighbours 8 Au at 2.84 Å, 6 In at 3.27 Å
Au ×8 at 0.7500 0.2500 0.7500; neighbours 4 Ag at 2.84 Å, 4 In at 2.84 Å, 6 Au at 3.27 Å
Volume 70.2 Å³ per formula unit, formation energy -0.147 eV/atom
Same arrangement of atoms: Y2IrPd, Yb2PtAg, TiCo2In, LiTaRu2

Er2Rh3Si
Space group R-3m (No. 166), 18 atoms in the conventional cell
Cell: a = 5.488 Å, c = 11.500 Å
Er ×6 at 0.6667 0.3333 0.7040; neighbours 9 Rh at 2.83–3.12 Å, 4 Er at 2.97–3.28 Å, 3 Si at 3.20 Å
Si ×3 at 0.6667 0.3333 0.3333; neighbours 6 Rh at 2.49 Å, 6 Er at 3.20 Å
Rh ×9 at 0.5000 0.0000 0.5000; neighbours 2 Si at 2.49 Å, 4 Rh at 2.74 Å, 6 Er at 2.83–3.12 Å
Volume 100.0 Å³ per formula unit, formation energy -0.997 eV/atom
Same arrangement of atoms: Y2Co3Si, Mg2Ni3P, Sm2Ru3Ge, Er2Rh3Ge

LiMnPO4
Space group Pna2_1 (No. 33), 28 atoms in the conventional cell
Cell: a = 7.383 Å, b = 7.879 Å, c = 5.433 Å
Li ×4 at 0.9889 0.7325 0.3660; neighbours 4 O at 1.92–2.21 Å
Mn ×4 at 0.2967 0.5706 0.9784; neighbours 5 O at 2.07–2.35 Å
P ×4 at 0.7482 0.5388 0.0004; neighbours 4 O at 1.52–1.56 Å
O ×4 at 0.8832 0.5356 0.2154; neighbours 1 P at 1.54 Å, 1 Li at 1.92 Å, 1 Mn at 2.12 Å
O ×4 at 0.2405 0.6283 0.3511; neighbours 1 P at 1.55 Å, 2 Li at 2.03–2.14 Å, 1 Mn at 2.12 Å
O ×4 at 0.5604 0.5482 0.1315; neighbours 1 P at 1.56 Å, 2 Mn at 2.12–2.35 Å, 1 Li at 2.21 Å
O ×4 at 0.7759 0.6884 0.8275; neighbours 1 P at 1.52 Å, 1 Mn at 2.07 Å
Volume 79.0 Å³ per formula unit, formation energy -2.482 eV/atom

MnMoTeO6
Space group P-42_1m (No. 113), 18 atoms in the conventional cell
Cell: a = 5.196 Å, c = 8.855 Å
Mn ×2 at 0.0000 0.0000 0.5000; neighbours 8 O at 2.13–2.60 Å
Te ×2 at 0.0000 0.5000 0.2480; neighbours 4 O at 1.89–2.10 Å
Mo ×2 at 0.5000 0.0000 0.1894; neighbours 4 O at 1.71–1.86 Å
O ×4 at 0.3164 0.8164 0.0710; neighbours 1 Mo at 1.71 Å
O ×4 at 0.2805 0.2195 0.2944; neighbours 1 Mo at 1.86 Å, 1 Te at 2.10 Å, 2 Mn at 2.60 Å
O ×4 at 0.8041 0.3041 0.3858; neighbours 1 Te at 1.89 Å, 2 Mn at 2.13 Å
Volume 119.5 Å³ per formula unit, formation energy -1.782 eV/atom

Fe11Ti5O24
Space group P1 (No. 1), 40 atoms in the conventional cell
Cell: a = 5.046 Å, b = 5.451 Å, c = 14.836 Å, α = 84.08 °, β = 89.93 °, γ = 89.91 °
Ti ×1 at 0.5016 0.7906 0.8247; neighbours 6 O at 1.86–2.12 Å
Ti ×1 at 0.5040 0.2101 0.6755; neighbours 6 O at 1.85–2.09 Å, 1 Fe at 2.84 Å
Ti ×1 at 0.9977 0.7021 0.4293; neighbours 6 O at 1.85–2.12 Å
Ti ×1 at 0.4998 0.7948 0.3210; neighbours 6 O at 1.86–2.10 Å
Ti ×1 at 0.9978 0.2922 0.0731; neighbours 6 O at 1.87–2.09 Å
Fe ×1 at 0.0010 0.7132 0.9280; neighbours 6 O at 1.94–2.12 Å
Fe ×1 at 0.0036 0.2928 0.8243; neighbours 6 O at 1.95–2.13 Å
Fe ×1 at 0.5000 0.2083 0.9277; neighbours 6 O at 2.04–2.18 Å
Fe ×1 at 0.0021 0.7097 0.6759; neighbours 6 O at 1.99–2.16 Å
Fe ×1 at 0.0007 0.2879 0.5729; neighbours 6 O at 1.92–2.15 Å
Fe ×1 at 0.4972 0.2101 0.4286; neighbours 6 O at 1.99–2.20 Å
Fe ×1 at 0.5004 0.7953 0.5747; neighbours 6 O at 2.02–2.15 Å, 1 Ti at 2.84 Å
Fe ×1 at 0.9964 0.2863 0.3228; neighbours 6 O at 1.94–2.16 Å
Fe ×1 at 0.9986 0.7068 0.1756; neighbours 6 O at 2.04–2.13 Å
Fe ×1 at 0.4973 0.2139 0.1771; neighbours 6 O at 1.94–2.13 Å
Fe ×1 at 0.4990 0.7918 0.0723; neighbours 6 O at 1.95–2.13 Å
O ×1 at 0.3074 0.5149 0.8707; neighbours 1 Ti at 1.86 Å, 3 Fe at 2.04–2.11 Å
O ×1 at 0.8640 0.3446 0.9547; neighbours 1 Ti at 1.88 Å, 3 Fe at 2.04–2.12 Å
O ×1 at 0.6545 0.1506 0.7940; neighbours 2 Ti at 1.91–2.12 Å, 2 Fe at 2.00–2.18 Å
O ×1 at 0.1945 0.9989 0.8740; neighbours 3 Fe at 1.94–2.12 Å, 1 Ti at 2.10 Å
O ×1 at 0.1687 0.3453 0.7019; neighbours 1 Ti at 1.90 Å, 3 Fe at 1.99–2.15 Å
O ×1 at 0.6510 0.8447 0.9504; neighbours 3 Fe at 1.95–2.12 Å, 1 Ti at 2.06 Å
O ×1 at 0.3471 0.1527 0.5531; neighbours 3 Fe at 1.93–2.09 Å, 1 Ti at 2.04 Å
O ×1 at 0.8313 0.6499 0.8022; neighbours 1 Ti at 1.87 Å, 3 Fe at 2.06–2.13 Å
O ×1 at 0.8028 0.0065 0.6245; neighbours 3 Fe at 1.92–2.09 Å, 1 Ti at 2.06 Å
O ×1 at 0.3608 0.8518 0.7077; neighbours 2 Ti at 1.87–2.09 Å, 2 Fe at 2.04–2.15 Å
O ×1 at 0.1452 0.6562 0.5439; neighbours 1 Ti at 1.85 Å, 3 Fe at 2.02–2.14 Å
O ×1 at 0.6893 0.4865 0.6280; neighbours 1 Ti at 1.85 Å, 3 Fe at 2.02–2.16 Å
O ×1 at 0.3010 0.5203 0.3695; neighbours 2 Ti at 1.88–2.07 Å, 2 Fe at 2.07–2.16 Å
O ×1 at 0.8668 0.3520 0.4498; neighbours 3 Fe at 1.95–2.06 Å, 1 Ti at 2.01 Å
O ×1 at 0.6477 0.1492 0.2985; neighbours 3 Fe at 1.95–2.13 Å, 1 Ti at 2.07 Å
O ×1 at 0.1869 0.9860 0.3746; neighbours 2 Ti at 1.93–2.09 Å, 2 Fe at 1.98–2.19 Å
O ×1 at 0.6652 0.8364 0.4481; neighbours 2 Ti at 1.86–2.10 Å, 2 Fe at 2.04–2.20 Å
O ×1 at 0.1471 0.3404 0.2016; neighbours 3 Fe at 1.94–2.13 Å, 1 Ti at 2.09 Å
O ×1 at 0.8299 0.6523 0.3013; neighbours 2 Ti at 1.87–2.12 Å, 2 Fe at 2.04–2.16 Å
O ×1 at 0.3276 0.1501 0.0528; neighbours 1 Ti at 1.87 Å, 3 Fe at 2.04–2.13 Å
O ×1 at 0.8040 0.0152 0.1199; neighbours 1 Ti at 1.87 Å, 3 Fe at 2.05–2.13 Å
O ×1 at 0.3626 0.8439 0.2045; neighbours 1 Ti at 1.86 Å, 3 Fe at 2.05–2.13 Å
O ×1 at 0.1556 0.6476 0.0480; neighbours 3 Fe at 1.94–2.11 Å, 1 Ti at 2.09 Å
O ×1 at 0.6918 0.4984 0.1226; neighbours 3 Fe at 1.94–2.12 Å, 1 Ti at 2.09 Å
Volume 406.0 Å³ per formula unit, formation energy -2.242 eV/atom